Relaxed crystal structures (computed, ±0.03 eV/atom)

Li4Mn2Fe4Ti3O18
Space group Pmc2_1 (No. 26), 62 atoms in the conventional cell
Cell: a = 2.885 Å, b = 9.085 Å, c = 24.115 Å
Li ×2; neighbours 5 O at 2.03–2.11 Å
Li ×2; neighbours 6 O at 2.13–2.27 Å
Li ×2; neighbours 6 O at 2.05–2.38 Å
Li ×2; neighbours 7 O at 2.13–2.45 Å
Ti ×2; neighbours 6 O at 1.88–2.17 Å, 2 Ti at 2.89 Å
Ti ×2; neighbours 6 O at 1.84–2.06 Å, 2 Ti at 2.89 Å
Ti ×2; neighbours 6 O at 1.92–2.11 Å, 2 Ti at 2.89 Å
Mn ×2; neighbours 6 O at 1.87–1.93 Å
Mn ×2; neighbours 6 O at 1.87–1.93 Å
Fe ×2; neighbours 6 O at 1.98–2.11 Å
Fe ×2; neighbours 6 O at 1.88–2.18 Å
Fe ×2; neighbours 5 O at 1.91–2.03 Å
Fe ×2; neighbours 6 O at 1.93–2.05 Å
O ×2; neighbours 1 Mn at 1.93 Å, 3 Fe at 2.05–2.11 Å
O ×2; neighbours 1 Mn at 1.87 Å, 2 Fe at 1.98 Å, 1 Li at 2.05 Å
O ×2; neighbours 2 Ti at 1.88 Å, 2 Li at 2.06 Å
O ×2; neighbours 3 Ti at 2.04–2.11 Å, 2 Li at 2.14 Å
O ×2; neighbours 3 Fe at 1.88–1.91 Å
O ×2; neighbours 1 Fe at 1.92 Å, 2 Mn at 1.93 Å, 1 Li at 2.23 Å
O ×2; neighbours 2 Mn at 1.91 Å, 2 Li at 2.11 Å, 1 Fe at 2.18 Å
O ×2; neighbours 1 Mn at 1.87 Å, 2 Fe at 1.99 Å, 2 Li at 2.27 Å
O ×2; neighbours 2 Mn at 1.88 Å, 1 Ti at 2.03 Å
O ×2; neighbours 1 Ti at 1.89 Å, 2 Fe at 2.02 Å, 1 Li at 2.03 Å
O ×2; neighbours 2 Ti at 1.88 Å, 2 Li at 2.38 Å
O ×2; neighbours 1 Mn at 1.91 Å, 2 Ti at 2.06 Å, 2 Li at 2.31 Å
O ×2; neighbours 3 Fe at 1.94–1.98 Å, 2 Li at 2.13 Å
O ×2; neighbours 2 Ti at 1.92 Å, 1 Fe at 2.09 Å, 2 Li at 2.13–2.45 Å
O ×2; neighbours 2 Mn at 1.93 Å, 1 Fe at 2.01 Å, 2 Li at 2.29 Å
O ×2; neighbours 1 Ti at 1.92 Å, 2 Fe at 2.03 Å, 2 Li at 2.42 Å
O ×2; neighbours 3 Ti at 1.95–2.17 Å, 1 Li at 2.05 Å
O ×2; neighbours 1 Ti at 1.84 Å, 2 Fe at 1.93 Å
Volume 316.1 Å³ per formula unit, formation energy -2.280 eV/atom

CaW4O8
Space group P1 (No. 1), 13 atoms in the conventional cell
Cell: a = 5.716 Å, b = 5.724 Å, c = 6.700 Å, α = 65.78 °, β = 65.59 °, γ = 60.28 °
Ca ×1; neighbours 6 O at 2.37–2.41 Å
W ×1; neighbours 6 O at 2.05–2.10 Å, 4 W at 2.50–2.90 Å
W ×1; neighbours 6 O at 2.07–2.10 Å, 3 W at 2.51–2.73 Å
W ×1; neighbours 6 O at 2.03–2.13 Å, 4 W at 2.53–2.90 Å
W ×1; neighbours 6 O at 2.08–2.12 Å, 3 W at 2.50–2.73 Å
O ×1; neighbours 3 W at 2.08 Å, 1 Ca at 2.37 Å
O ×1; neighbours 3 W at 2.10 Å, 1 Ca at 2.38 Å
O ×1; neighbours 3 W at 2.09–2.13 Å, 1 Ca at 2.37 Å
O ×1; neighbours 3 W at 2.04–2.12 Å, 1 Ca at 2.41 Å
O ×1; neighbours 3 W at 2.06–2.07 Å
O ×1; neighbours 3 W at 2.03–2.10 Å
O ×1; neighbours 3 W at 2.09–2.11 Å, 1 Ca at 2.39 Å
O ×1; neighbours 3 W at 2.07 Å, 1 Ca at 2.37 Å
Volume 167.4 Å³ per formula unit, formation energy -2.102 eV/atom